Relaxed crystal structure (calculated, machine-learned potential, ±0.05 eV per atom)

Ti4CoNi
Space group F-43m (No. 216), 96 atoms in the conventional cell
Cell: a = 11.270 Å
Ti ×16 at 0.6220 0.6220 0.6220; neighbours 3 Co at 2.48 Å, 3 Ni at 2.52 Å, 9 Ti at 2.90–3.89 Å
Ti ×24 at 0.0000 0.6873 0.5000; neighbours 2 Ni at 2.59 Å, 2 Co at 2.88 Å, 10 Ti at 2.90–2.99 Å
Ti ×24 at 0.7500 0.5641 0.2500; neighbours 2 Co at 2.51 Å, 2 Ni at 2.91 Å, 10 Ti at 2.93–2.99 Å
Co ×16 at 0.4059 0.4059 0.4059; neighbours 9 Ti at 2.48–2.88 Å, 3 Co at 3.00 Å
Ni ×16 at 0.8383 0.3383 0.3383; neighbours 9 Ti at 2.52–2.91 Å, 3 Ni at 2.82 Å
Volume 89.5 Å³ per formula unit, formation energy -1.61 eV per formula unit


Relaxed crystal structure (±0.07 eV per atom)

### NpFe2Ge2
Space group I4/mmm (No. 139), 10 atoms in the conventional cell
Cell: a = 4.003 Å, c = 10.074 Å
Np ×2; neighbours 10 Ge at 3.10–3.77 Å, 8 Fe at 3.22 Å, 4 Np at 4.00 Å
Fe ×4; neighbours 4 Ge at 2.36 Å, 4 Fe at 2.83 Å, 4 Np at 3.22 Å
Ge ×4; neighbours 4 Fe at 2.36 Å, 1 Ge at 2.53 Å, 5 Np at 3.10–3.77 Å
Volume 80.7 Å³ per formula unit, formation energy −1.78 eV per formula unit
Same arrangement of atoms: YCo2Si2, PrNi2Sn2, ErNi2Si2, TbPd2Si2